Crystal structures (calculated, ±0.05 eV per atom)

### BeSmF4
Space group Pna2_1 (No. 33), 24 atoms in the conventional cell
Cell: a = 8.422 Å, b = 6.707 Å, c = 5.190 Å
Sm ×4 at 0.3140 0.8443 0.7457; neighbours 10 F at 2.51–2.87 Å
Be ×4 at 0.4482 0.3117 0.7840; neighbours 4 F at 1.52–1.57 Å
F ×4 at 0.1196 0.1212 0.8217; neighbours 1 Be at 1.52 Å, 2 Sm at 2.51–2.72 Å
F ×4 at 0.8245 0.0246 0.8275; neighbours 1 Be at 1.53 Å, 2 Sm at 2.51–2.62 Å
F ×4 at 0.0760 0.7105 0.0216; neighbours 1 Be at 1.54 Å, 3 Sm at 2.62–2.87 Å
F ×4 at 0.9196 0.3471 0.0003; neighbours 1 Be at 1.57 Å, 3 Sm at 2.58–2.67 Å
Volume 73.3 Å³ per formula unit, formation energy -23.23 eV per formula unit

### TlBe2F5
Space group C2/c (No. 15), 32 atoms in the conventional cell
Cell: a = 8.020 Å, b = 4.614 Å, c = 12.303 Å, β = 91.28 °
Be ×8 at 0.8323 0.4779 0.2962; neighbours 4 F at 1.49–1.56 Å
Tl ×4 at 0.0000 0.0000 0.5000; neighbours 6 F at 2.83–2.88 Å
F ×4 at 0.0000 0.5882 0.2500; neighbours 2 Be at 1.56 Å
F ×8 at 0.8106 0.1543 0.2611; neighbours 2 Be at 1.56 Å
F ×8 at 0.8296 0.5063 0.4172; neighbours 1 Be at 1.49 Å, 3 Tl at 2.83–2.88 Å
Volume 113.8 Å³ per formula unit, formation energy -25.10 eV per formula unit

### Be12Fe
Space group I4/mmm (No. 139), 26 atoms in the conventional cell
Cell: a = 7.148 Å, c = 4.091 Å
Be ×8 at 0.2500 0.2500 0.7500; neighbours 10 Be at 2.05–2.17 Å, 2 Fe at 2.73 Å
Be ×8 at 0.5000 0.8456 0.5000; neighbours 9 Be at 2.17–2.35 Å, 1 Fe at 2.47 Å
Be ×8 at 0.5000 0.2897 0.0000; neighbours 10 Be at 2.08–2.35 Å, 2 Fe at 2.54 Å
Fe ×2 at 0.5000 0.5000 0.5000; neighbours 20 Be at 2.47–2.73 Å
Volume 104.5 Å³ per formula unit, formation energy -0.37 eV per formula unit
Same arrangement of atoms: LuZn12, Be12Mo, SmZn12, TbZn12